Crystal structures (computed, ±5 kJ/mol per atom)

### LuFe10Si2
Space group Fmmm (No. 69), 52 atoms in the conventional cell
Cell: a = 4.793 Å, b = 11.626 Å, c = 11.781 Å
Lu ×4; neighbours 16 Fe at 2.97–3.18 Å, 4 Si at 3.14 Å
Fe ×16; neighbours 11 Fe at 2.33–2.94 Å, 2 Si at 2.54 Å, 1 Lu at 2.97 Å
Fe ×8; neighbours 10 Fe at 2.40–2.57 Å, 2 Lu at 3.18 Å
Fe ×16; neighbours 2 Si at 2.39 Å, 8 Fe at 2.41–2.66 Å, 2 Lu at 3.01 Å
Si ×8; neighbours 8 Fe at 2.39–2.54 Å, 2 Si at 2.40 Å, 2 Lu at 3.14 Å
Volume 164.1 Å³ per formula unit, formation energy -158 kJ/mol

### Lu3Fe2Si3
Space group Cmcm (No. 63), 32 atoms in the conventional cell
Cell: a = 4.026 Å, b = 10.260 Å, c = 13.315 Å
Lu ×4; neighbours 5 Si at 2.81–3.16 Å, 4 Fe at 3.11 Å, 8 Lu at 3.43–4.03 Å
Lu ×8; neighbours 7 Si at 2.88–3.25 Å, 4 Fe at 2.93–3.03 Å, 7 Lu at 3.41–4.03 Å
Fe ×8; neighbours 4 Si at 2.31–2.54 Å, 6 Lu at 2.93–3.11 Å, 2 Fe at 3.05 Å
Si ×4; neighbours 2 Fe at 2.54 Å, 7 Lu at 2.81–3.16 Å
Si ×8; neighbours 3 Fe at 2.31–2.35 Å, 1 Si at 2.65 Å, 6 Lu at 2.81–3.25 Å
Volume 137.5 Å³ per formula unit, formation energy -553 kJ/mol